Relaxed crystal structure (calculated, from a machine-learned potential, ±0.7 kcal/mol per atom)

MgCr4W2O12
Space group Amm2 (No. 38), 38 atoms in the conventional cell
Cell: a = 8.716 Å, b = 6.415 Å, c = 8.121 Å
Mg ×2 at 0.5000 0.0000 0.3096; neighbours 4 O at 1.89–1.96 Å
Cr ×4 at 0.8407 0.0000 0.9989; neighbours 6 O at 1.83–2.13 Å
Cr ×4 at 0.6820 0.0000 0.5683; neighbours 5 O at 1.99–2.13 Å
W ×2 at 0.5000 0.0000 0.9709; neighbours 6 O at 1.85–1.98 Å
W ×2 at 0.0000 0.0000 0.4223; neighbours 5 O at 1.82–1.89 Å
O ×4 at 0.5000 0.1933 0.4961; neighbours 1 Mg at 1.96 Å, 1 W at 1.98 Å, 2 Cr at 2.10 Å
O ×2 at 0.0000 0.0000 0.1981; neighbours 1 W at 1.82 Å, 2 Cr at 2.13 Å
O ×2 at 0.0000 0.0000 0.8516; neighbours 2 Cr at 1.83 Å
O ×8 at 0.1501 0.8098 0.4957; neighbours 1 W at 1.89 Å, 2 Cr at 1.99 Å
O ×4 at 0.6535 0.0000 0.1456; neighbours 1 Mg at 1.89 Å, 1 W at 1.95 Å, 1 Cr at 2.02 Å
O ×4 at 0.6672 0.0000 0.8305; neighbours 1 W at 1.85 Å, 2 Cr at 2.04–2.13 Å
Volume 227.0 Å³ per formula unit, formation energy −917 kcal/mol

---

Relaxed crystal structure (±3 kJ/mol per atom)

### LiMnSi4O10
Space group P4/ncc (No. 130), 64 atoms in the conventional cell, origin choice 2
Cell: a = 7.191 Å, c = 14.712 Å
Li ×4 at 0.2500 0.7500 0.0000; neighbours 4 O at 2.28 Å
Mn ×4 at 0.2500 0.2500 0.5742; neighbours 4 O at 1.87 Å
Si ×16 at 0.9974 0.0776 0.3561; neighbours 4 O at 1.60–1.62 Å
O ×16 at 0.9972 0.2978 0.3781; neighbours 2 Si at 1.61 Å
O ×16 at 0.0063 0.1605 0.0795; neighbours 1 Si at 1.60 Å, 1 Mn at 1.87 Å, 1 Li at 2.28 Å
O ×8 at 0.0446 0.5446 0.2500; neighbours 2 Si at 1.61 Å
Volume 190.2 Å³ per formula unit, formation energy -4449 kJ/mol